## Crystal structures (calculated, ±0.05 eV per atom)

YMo8Ga40
Space group R-3 (No. 148), 147 atoms in the conventional cell
Cell: a = 13.960 Å, c = 15.219 Å
Y ×3; neighbours 12 Ga at 2.99–3.55 Å, 2 Mo at 3.25 Å
Ga ×3; neighbours 12 Ga at 2.89–2.96 Å
Ga ×9; neighbours 2 Mo at 2.54 Å, 8 Ga at 2.78–2.85 Å
Ga ×18; neighbours 2 Mo at 2.63 Å, 8 Ga at 2.80–3.01 Å
Ga ×18; neighbours 2 Mo at 2.63–2.66 Å, 7 Ga at 2.79–3.01 Å
Ga ×18; neighbours 2 Mo at 2.58–2.60 Å, 6 Ga at 2.71–2.86 Å
Ga ×18; neighbours 2 Mo at 2.57 Å, 6 Ga at 2.77–2.93 Å
Ga ×18; neighbours 2 Mo at 2.62–2.65 Å, 5 Ga at 2.66–2.87 Å, 1 Y at 2.99 Å
Ga ×18; neighbours 6 Ga at 2.66–2.96 Å, 2 Mo at 2.67–2.70 Å, 1 Y at 3.55 Å
Mo ×6; neighbours 9 Ga at 2.57–2.63 Å, 1 Y at 3.25 Å
Mo ×18; neighbours 10 Ga at 2.54–2.70 Å
Volume 856.1 Å³ per formula unit, formation energy -9.48 eV per formula unit
Same arrangement of atoms: LaMo8Ga40, PrMo8Ga40, ScMo8Ga40

---

Mo2Zn9Ga3
Space group P-3m1 (No. 164), 14 atoms in the conventional cell
Cell: a = 5.453 Å, c = 8.696 Å
Zn ×3; neighbours 8 Zn at 2.65–2.73 Å, 2 Mo at 2.76 Å
Zn ×6; neighbours 6 Zn at 2.61–2.84 Å, 2 Mo at 2.73 Å, 2 Ga at 2.76 Å
Ga ×3; neighbours 2 Mo at 2.61 Å, 4 Ga at 2.73 Å, 4 Zn at 2.76 Å
Mo ×2; neighbours 3 Ga at 2.61 Å, 9 Zn at 2.73–2.76 Å
Volume 223.9 Å³ per formula unit, formation energy -1.80 eV per formula unit

---

GaN
Space group P1 (No. 1), 100 atoms in the conventional cell
Cell: a = 11.565 Å, b = 11.776 Å, c = 12.089 Å, α = 94.05 °, β = 94.54 °, γ = 98.12 °
Ga: neighbours 0 to 4 N at 1.81–2.20 Å, 0 to 3 Ga at 2.36–2.49 Å
N: neighbours 0 to 1 N at 1.10 Å, 0 to 4 Ga at 1.81–2.20 Å
Volume 32.4 Å³ per formula unit, formation energy 0.20 eV per formula unit

---

GaN
Space group P1 (No. 1), 100 atoms in the conventional cell
Cell: a = 10.582 Å, b = 11.360 Å, c = 12.027 Å, α = 86.26 °, β = 86.04 °, γ = 88.85 °
Ga: neighbours 1 to 4 N at 1.82–2.30 Å, 0 to 3 Ga at 2.35–2.47 Å
N: neighbours 0 to 2 N at 1.10–1.53 Å, 0 to 5 Ga at 1.82–2.30 Å
Volume 28.8 Å³ per formula unit, formation energy 0.19 eV per formula unit

* * *

## Crystal structures (±0.05 eV/atom)

### GaN
Space group P1 (No. 1), 100 atoms in the conventional cell
Cell: a = 11.379 Å, b = 11.552 Å, c = 11.821 Å, α = 87.32 °, β = 88.99 °, γ = 89.08 °
Ga: neighbours 0 to 4 N at 1.82–2.28 Å, 0 to 2 Ga at 2.35–2.79 Å
N: neighbours 0 to 2 N at 1.10–1.46 Å, 0 to 4 Ga at 1.82–2.28 Å
Volume 31.0 Å³ per formula unit, formation energy 0.131 eV/atom

### GaN
Space group P1 (No. 1), 100 atoms in the conventional cell
Cell: a = 10.527 Å, b = 11.421 Å, c = 12.848 Å, α = 92.94 °, β = 92.75 °, γ = 94.71 °
Ga: neighbours 0 to 4 N at 1.80–2.23 Å, 0 to 2 Ga at 2.34–2.49 Å
N: neighbours 0 to 1 N at 1.10–1.52 Å, 0 to 5 Ga at 1.80–2.23 Å
Volume 30.7 Å³ per formula unit, formation energy 0.109 eV/atom

### GaN
Space group P1 (No. 1), 100 atoms in the conventional cell
Cell: a = 11.018 Å, b = 11.324 Å, c = 11.696 Å, α = 88.53 °, β = 86.87 °, γ = 88.10 °
Ga: neighbours 1 to 4 N at 1.80–2.26 Å, 0 to 2 Ga at 2.41–2.49 Å
N: neighbours 0 to 1 N at 1.10–1.47 Å, 0 to 4 Ga at 1.80–2.26 Å
Volume 29.1 Å³ per formula unit, formation energy 0.176 eV/atom

### GaN
Space group P1 (No. 1), 100 atoms in the conventional cell
Cell: a = 10.855 Å, b = 10.931 Å, c = 11.449 Å, α = 94.21 °, β = 92.44 °, γ = 90.73 °
Ga: neighbours 1 to 4 N at 1.87–2.41 Å, 0 to 2 Ga at 2.38–2.49 Å
N: neighbours 0 to 3 N at 1.10–1.50 Å, 0 to 4 Ga at 1.87–2.41 Å
Volume 27.1 Å³ per formula unit, formation energy 0.167 eV/atom